## Crystal structures (calculated, machine-learned potential, ±1.2 kcal/mol per atom)

### VH5NSe2O7
Space group P2_1 (No. 4), 32 atoms in the conventional cell
Cell: a = 3.983 Å, b = 10.465 Å, c = 7.892 Å, β = 97.56 °
V ×2 at 0.4249 0.7474 0.9536; neighbours 6 O at 1.62–2.36 Å
H ×2 at 0.5502 0.0066 0.5228; neighbours 1 O at 1.03 Å
H ×2 at 0.0193 0.1708 0.5078; neighbours 1 N at 1.02 Å
H ×2 at 0.0018 0.8307 0.4742; neighbours 1 N at 1.04 Å
H ×2 at 0.3234 0.2513 0.6261; neighbours 1 N at 1.02 Å
H ×2 at 0.2896 0.2629 0.4137; neighbours 1 N at 1.02 Å
Se ×2 at 0.7081 0.0047 0.8155; neighbours 3 O at 1.69–1.73 Å
Se ×2 at 0.2897 0.9886 0.1951; neighbours 3 O at 1.67–1.72 Å
N ×2 at 0.1575 0.2537 0.5158; neighbours 4 H at 1.02 Å
O ×2 at 0.4281 0.1153 0.8669; neighbours 1 Se at 1.69 Å, 1 V at 2.01 Å
O ×2 at 0.5719 0.8824 0.1244; neighbours 1 Se at 1.72 Å, 1 V at 1.99 Å
O ×2 at 0.4610 0.8746 0.7683; neighbours 1 Se at 1.69 Å, 1 V at 2.00 Å
O ×2 at 0.5412 0.1214 0.2296; neighbours 1 Se at 1.71 Å, 1 V at 1.97 Å
O ×2 at 0.7345 0.0506 0.6069; neighbours 1 H at 1.03 Å, 1 Se at 1.73 Å
O ×2 at 0.2928 0.9413 0.3973; neighbours 1 Se at 1.67 Å
O ×2 at 0.0195 0.7475 0.9611; neighbours 2 V at 1.62–2.36 Å
Volume 163.0 Å³ per formula unit, formation energy -420 kcal/mol

### ZnH20N2Se2O14
Space group P2_1/c (No. 14), 78 atoms in the conventional cell
Cell: a = 6.388 Å, b = 12.477 Å, c = 9.238 Å, β = 106.30 °
Zn ×2 at 0.0000 0.0000 0.0000; neighbours 6 O at 2.06–2.11 Å
H ×4 at 0.5493 0.1870 0.4225; neighbours 1 N at 1.03 Å
H ×4 at 0.9451 0.5960 0.2399; neighbours 1 O at 0.98 Å
H ×4 at 0.8059 0.3264 0.9226; neighbours 1 N at 1.03 Å
H ×4 at 0.6220 0.4148 0.8256; neighbours 1 N at 1.03 Å
H ×4 at 0.6165 0.2884 0.7625; neighbours 1 N at 1.02 Å
H ×4 at 0.1008 0.8824 0.2554; neighbours 1 O at 0.97 Å
H ×4 at 0.0046 0.6863 0.3624; neighbours 1 O at 0.98 Å
H ×4 at 0.3156 0.5825 0.7175; neighbours 1 O at 0.98 Å
H ×4 at 0.6743 0.8586 0.9762; neighbours 1 O at 0.98 Å
H ×4 at 0.6641 0.9455 0.0944; neighbours 1 O at 0.98 Å
Se ×4 at 0.7358 0.8714 0.4165; neighbours 4 O at 1.62–1.65 Å
N ×4 at 0.6483 0.3354 0.8569; neighbours 4 H at 1.02 Å
O ×4 at 0.1654 0.6060 0.6729; neighbours 2 H at 0.97 Å, 1 Zn at 2.11 Å
O ×4 at 0.2955 0.0658 0.9988; neighbours 2 H at 0.98 Å, 1 Zn at 2.06 Å
O ×4 at 0.0379 0.1768 0.6088; neighbours 1 Se at 1.64 Å
O ×4 at 0.0386 0.8875 0.8415; neighbours 2 H at 0.98 Å, 1 Zn at 2.09 Å
O ×4 at 0.3930 0.0550 0.7286; neighbours 1 Se at 1.64 Å
O ×4 at 0.2144 0.4434 0.9311; neighbours 1 Se at 1.62 Å
O ×4 at 0.4258 0.2709 0.0716; neighbours 1 Se at 1.65 Å
Volume 353.3 Å³ per formula unit, formation energy -884 kcal/mol